MgZrO3 polymorphs (computed, from a machine-learned potential, ±7 meV/atom)

1) R-3, 57.5 Å³ per formula unit, relative energy 0 meV/atom; a = 5.319 Å, c = 14.067 Å
   Mg (0.000, 0.000, 0.355): 6 O at 2.08–2.18 Å
   Zr (0.667, 0.333, 0.475): 6 O at 2.02–2.19 Å
   O (0.631, 0.968, 0.418): 2 Zr at 2.02–2.19 Å, 2 Mg at 2.08–2.18 Å
2) Cm, 68.9 Å³ per formula unit, relative energy 160 meV/atom; a = 10.007 Å, b = 4.025 Å, c = 3.423 Å, β = 92.5 °
   Mg (0.344, 0.000, 0.988): 6 O at 2.09–2.30 Å
   Zr (0.529, 0.500, 0.510): 5 O at 1.93–2.08 Å
   O (0.417, 0.500, 0.006): 2 Zr at 2.02–2.08 Å, 2 Mg at 2.14 Å
   O (0.721, 0.500, 0.466): 1 Zr at 1.93 Å, 2 Mg at 2.09–2.13 Å
   O (0.489, 0.000, 0.530): 2 Zr at 2.05 Å, 2 Mg at 2.18–2.30 Å